Crystal structures (computed, machine-learned potential, ±1.5 kcal/mol per atom)

### Ni2Zr4N
Space group Fd-3m (No. 227), 112 atoms in the conventional cell, origin choice 2
Cell: a = 12.155 Å
Zr ×16 at 0.5000 0.7500 0.7500; neighbours 6 Ni at 2.68 Å, 12 Zr at 3.17–4.30 Å
Zr ×48 at 0.8750 0.8750 0.6914; neighbours 2 N at 2.26 Å, 4 Ni at 2.77–3.16 Å, 6 Zr at 3.16 Å
Ni ×32 at 0.7853 0.9647 0.4647; neighbours 9 Zr at 2.68–3.16 Å, 3 Ni at 3.08 Å
N ×16 at 0.5000 0.2500 0.7500; neighbours 6 Zr at 2.26 Å
Volume 112.2 Å³ per formula unit, formation energy -134 kcal/mol

### Ni4ZrN4
Space group P-1 (No. 2), 18 atoms in the conventional cell
Cell: a = 5.360 Å, b = 5.598 Å, c = 7.224 Å, α = 100.01 °, β = 95.59 °, γ = 116.65 °
Zr ×2 at 0.2983 0.5439 0.8220; neighbours 6 N at 2.08–3.03 Å
Ni ×2 at 0.5535 0.9007 0.2241; neighbours 4 N at 1.87–2.10 Å
Ni ×2 at 0.8702 0.0770 0.9174; neighbours 3 N at 1.83–1.96 Å, 1 Ni at 2.28 Å
Ni ×2 at 0.7806 0.0457 0.5653; neighbours 3 N at 1.88–1.94 Å
Ni ×2 at 0.7716 0.5349 0.5998; neighbours 5 N at 1.91–2.22 Å
N ×2 at 0.3588 0.3132 0.5890; neighbours 4 Ni at 1.88–2.10 Å, 1 Zr at 2.08 Å
N ×2 at 0.7164 0.7817 0.0232; neighbours 3 Ni at 1.83–1.96 Å, 2 Zr at 2.22–2.27 Å
N ×2 at 0.8426 0.3289 0.7892; neighbours 4 Ni at 1.87–2.05 Å, 2 Zr at 2.15–3.03 Å
N ×2 at 0.8271 0.2484 0.3743; neighbours 4 Ni at 1.87–2.22 Å, 1 Zr at 2.21 Å
Volume 93.5 Å³ per formula unit, formation energy -18 kcal/mol

### NpN2
Space group Fm-3m (No. 225), 12 atoms in the conventional cell
Cell: a = 5.207 Å
Np ×4 at 0.0000 0.5000 0.5000; neighbours 8 N at 2.25 Å
N ×8 at 0.7500 0.2500 0.2500; neighbours 4 Np at 2.25 Å
Volume 35.3 Å³ per formula unit, formation energy -67 kcal/mol

### NpN
Space group Fm-3m (No. 225), 8 atoms in the conventional cell
Cell: a = 4.891 Å
Np ×4 at 0.0000 0.0000 0.5000; neighbours 6 N at 2.45 Å
N ×4 at 0.0000 0.0000 0.0000; neighbours 6 Np at 2.45 Å
Volume 29.2 Å³ per formula unit, formation energy -67 kcal/mol

### Np2N3
Space group Ia-3 (No. 206), 80 atoms in the conventional cell
Cell: a = 10.622 Å
Np ×8 at 0.7500 0.7500 0.7500; neighbours 6 N at 2.26 Å
Np ×24 at 0.7500 0.0268 0.0000; neighbours 6 N at 2.25–2.31 Å
N ×48 at 0.6193 0.6159 0.8510; neighbours 4 Np at 2.25–2.31 Å
Volume 74.9 Å³ per formula unit, formation energy -154 kcal/mol

### NpN4O11
Space group R-3c (No. 167), 96 atoms in the conventional cell
Cell: a = 9.191 Å, c = 18.652 Å
Np ×6 at 0.0000 0.0000 0.7500; neighbours 8 O at 1.73–2.38 Å
N ×6 at 0.0000 0.0000 0.5000
N ×18 at 0.6419 0.6667 0.4167; neighbours 3 O at 1.19–1.29 Å
O ×12 at 0.0000 0.0000 0.8427; neighbours 1 Np at 1.73 Å
O ×18 at 0.7713 0.6667 0.4167; neighbours 1 N at 1.19 Å
O ×36 at 0.6319 0.8013 0.4150; neighbours 1 N at 1.29 Å, 1 Np at 2.38 Å
Volume 227.4 Å³ per formula unit, formation energy -187 kcal/mol


Crystal structures (±0.04 eV/atom)

RbNpN3O11
Space group R-3c (No. 167), 96 atoms in the conventional cell
Cell: a = 9.163 Å, c = 18.750 Å
Rb ×6; neighbours 14 O at 2.94–3.19 Å
Np ×6; neighbours 8 O at 1.75–2.47 Å
N ×18; neighbours 3 O at 1.21–1.27 Å
O ×36; neighbours 1 N at 1.27 Å, 1 Np at 2.47 Å, 1 Rb at 3.19 Å
O ×18; neighbours 1 N at 1.21 Å, 2 Rb at 3.11 Å
O ×12; neighbours 1 Np at 1.75 Å, 1 Rb at 2.94 Å
Volume 227.2 Å³ per formula unit, formation energy -1.186 eV/atom
Same arrangement of atoms: RbUN3O11, KNpN3O11, CsUN3O11

NO2
Space group P1 (No. 1), 18 atoms in the conventional cell
Cell: a = 6.704 Å, b = 7.174 Å, c = 7.210 Å, α = 109.21 °, β = 114.93 °, γ = 99.10 °
N ×1; neighbours 2 O at 1.19 Å
N ×1; neighbours 2 O at 1.19 Å
N ×1; neighbours 2 O at 1.19 Å
N ×1; neighbours 2 O at 1.19 Å
N ×1; neighbours 2 O at 1.19 Å
N ×1; neighbours 2 O at 1.19 Å
O ×1; neighbours 1 N at 1.19 Å
O ×1; neighbours 1 N at 1.20 Å
O ×1; neighbours 1 N at 1.19 Å
O ×1; neighbours 1 N at 1.19 Å
O ×1; neighbours 1 N at 1.20 Å
O ×1; neighbours 1 N at 1.19 Å
O ×1; neighbours 1 N at 1.19 Å
O ×1; neighbours 1 N at 1.20 Å
O ×1; neighbours 1 N at 1.20 Å
O ×1; neighbours 1 N at 1.19 Å
O ×1; neighbours 1 N at 1.20 Å
O ×1; neighbours 1 N at 1.20 Å
Volume 46.4 Å³ per formula unit, formation energy 0.048 eV/atom

N2O3
Space group P-1 (No. 2), 20 atoms in the conventional cell
Cell: a = 6.523 Å, b = 6.699 Å, c = 7.483 Å, α = 88.81 °, β = 78.37 °, γ = 82.02 °
N ×2; neighbours 1 N at 1.10 Å
N ×2; neighbours 1 N at 1.10 Å
N ×2; neighbours 3 O at 1.22–1.25 Å
N ×2; neighbours 3 O at 1.23 Å
O ×2; neighbours 1 N at 1.25 Å
O ×2; neighbours 1 N at 1.23 Å
O ×2; neighbours 1 N at 1.22 Å
O ×2; neighbours 1 N at 1.24 Å
O ×2; neighbours 1 N at 1.24 Å
O ×2; neighbours 1 N at 1.23 Å
Volume 79.3 Å³ per formula unit, formation energy 0.095 eV/atom

N2O3
Space group P1 (No. 1), 10 atoms in the conventional cell
Cell: a = 4.733 Å, b = 5.131 Å, c = 6.116 Å, α = 86.53 °, β = 88.36 °, γ = 88.19 °
N ×1; neighbours 1 O at 1.09 Å
N ×1
N ×1; neighbours 2 O at 1.19 Å
N ×1; neighbours 3 O at 1.22–1.31 Å
O ×1; neighbours 1 N at 1.09 Å
O ×1; neighbours 1 N at 1.22 Å
O ×1; neighbours 1 N at 1.19 Å
O ×1; neighbours 1 N at 1.19 Å
O ×1; neighbours 1 N at 1.23 Å
O ×1; neighbours 1 N at 1.31 Å
Volume 74.1 Å³ per formula unit, formation energy 0.477 eV/atom